# Relaxed crystal structures (computed, machine-learned potential, ±3 kJ/mol per atom)

ZnSn2O4
Space group P1 (No. 1), 14 atoms in the conventional cell
Cell: a = 6.217 Å, b = 6.254 Å, c = 7.418 Å, α = 82.92 °, β = 65.39 °, γ = 60.21 °
Zn ×1 at 0.2017 0.9244 0.6690; neighbours 2 O at 2.10 Å
Zn ×1 at 0.9172 0.0444 0.1221; neighbours 4 O at 1.96–2.19 Å
Sn ×1 at 0.4974 0.0127 0.9922; neighbours 6 O at 2.03–2.14 Å
Sn ×1 at 0.1129 0.3170 0.4605; neighbours 2 O at 2.27 Å
Sn ×1 at 0.4760 0.5240 0.0216; neighbours 6 O at 2.04–2.13 Å
Sn ×1 at 0.9784 0.5241 0.0214; neighbours 6 O at 2.04–2.13 Å
O ×1 at 0.4027 0.3345 0.8589; neighbours 3 Sn at 2.05–2.10 Å
O ×1 at 0.0770 0.2183 0.1930; neighbours 1 Zn at 2.02 Å, 3 Sn at 2.13–2.28 Å
O ×1 at 0.5132 0.2178 0.1928; neighbours 1 Zn at 2.02 Å, 3 Sn at 2.13–2.27 Å
O ×1 at 0.8907 0.3148 0.9029; neighbours 2 Sn at 2.04 Å, 1 Zn at 2.19 Å
O ×1 at 0.4010 0.8270 0.8610; neighbours 2 Sn at 2.03–2.06 Å, 1 Zn at 2.11 Å
O ×1 at 0.9099 0.8269 0.8607; neighbours 2 Sn at 2.03–2.06 Å, 1 Zn at 2.10 Å
O ×1 at 0.0635 0.6965 0.1773; neighbours 1 Zn at 1.96 Å, 2 Sn at 2.04 Å
O ×1 at 0.5584 0.7174 0.1666; neighbours 3 Sn at 2.07–2.09 Å
Volume 113.1 Å³ per formula unit, formation energy −1029 kJ/mol

---

ZnSn2O4
Space group Cm (No. 8), 28 atoms in the conventional cell
Cell: a = 10.596 Å, b = 6.208 Å, c = 7.606 Å, β = 115.42 °
Zn ×2 at 0.5744 0.5000 0.2169; neighbours 3 O at 1.97–1.99 Å
Zn ×2 at 0.1260 0.5000 0.3849; neighbours 6 O at 2.04–2.29 Å
Sn ×2 at 0.7133 0.5000 0.6875; neighbours 3 O at 2.06–2.14 Å
Sn ×4 at 0.8719 0.7489 0.3654; neighbours 6 O at 2.02–2.17 Å
Sn ×2 at 0.1513 0.5000 0.9711; neighbours 3 O at 2.11–2.20 Å
O ×4 at 0.0831 0.7759 0.4950; neighbours 2 Sn at 2.03–2.06 Å, 1 Zn at 2.04 Å
O ×2 at 0.9107 0.5000 0.2252; neighbours 2 Sn at 2.02 Å, 1 Zn at 2.07 Å
O ×2 at 0.8255 0.5000 0.5106; neighbours 3 Sn at 2.08–2.14 Å
O ×2 at 0.3749 0.5000 0.1692; neighbours 1 Zn at 1.99 Å, 3 Sn at 2.17–2.20 Å
O ×4 at 0.1595 0.7342 0.1759; neighbours 2 Zn at 1.97–2.29 Å, 2 Sn at 2.09–2.11 Å
O ×2 at 0.3388 0.5000 0.5110; neighbours 2 Sn at 2.03 Å, 1 Zn at 2.04 Å
Volume 113.0 Å³ per formula unit, formation energy −1137 kJ/mol

---

ZnSn4O8
Space group R-3m (No. 166), 39 atoms in the conventional cell
Cell: a = 6.524 Å, c = 14.793 Å
Zn ×3 at 0.0000 0.0000 0.5000; neighbours 6 O at 2.13 Å
Sn ×9 at 0.8333 0.1667 0.6667; neighbours 6 O at 2.08–2.15 Å
Sn ×3 at 0.0000 0.0000 0.0000; neighbours 6 O at 2.40 Å
O ×18 at 0.8556 0.1444 0.4073; neighbours 3 Sn at 2.08–2.40 Å, 1 Zn at 2.13 Å
O ×6 at 0.0000 0.0000 0.7362; neighbours 3 Sn at 2.15 Å
Volume 181.8 Å³ per formula unit, formation energy −1987 kJ/mol

---

ZnSnO2
Space group P-1 (No. 2), 16 atoms in the conventional cell
Cell: a = 3.237 Å, b = 8.208 Å, c = 8.506 Å, α = 90.60 °, β = 97.90 °, γ = 90.34 °
Zn ×2 at 0.7449 0.1212 0.9186; neighbours 6 O at 2.08–2.15 Å
Zn ×2 at 0.2051 0.3746 0.1010; neighbours 5 O at 1.97–2.22 Å
Sn ×2 at 0.3792 0.8734 0.6754; neighbours 3 O at 2.13–2.19 Å
Sn ×2 at 0.2042 0.3633 0.6839; neighbours 4 O at 2.20–2.31 Å
O ×2 at 0.8122 0.8960 0.2433; neighbours 2 Zn at 2.12 Å, 2 Sn at 2.13–2.23 Å
O ×2 at 0.2360 0.6310 0.7608; neighbours 2 Zn at 1.97–2.02 Å, 2 Sn at 2.19–2.28 Å
O ×2 at 0.6957 0.8689 0.9141; neighbours 4 Zn at 2.03–2.15 Å, 1 Sn at 2.15 Å
O ×2 at 0.7940 0.3726 0.8698; neighbours 3 Zn at 2.09–2.22 Å, 2 Sn at 2.20–2.31 Å
Volume 56.0 Å³ per formula unit, formation energy −559 kJ/mol